# Mg2J, J = Si, Ge and Sn, space group P6_3/mmc (No. 194) (computed, from a machine-learned potential, ±0.05 eV/atom)

| compound | a (Å) | c (Å) | formation energy (eV/atom) |
| --- | --- | --- | --- |
| Mg2Si | 4.583 | 6.119 | -0.010 |
| Mg2Ge | 4.634 | 6.192 | -0.140 |
| Mg2Sn | 4.973 | 6.254 | -0.145 |

---

# Mg2GeA4, A = O, S and Se, space group Pnma (No. 62) (±3 kJ/mol per atom)

compound  a (Å)   b (Å)  c (Å)  A–Ge distance (Å)  energy of formation (kJ/mol)
Mg2GeO4   10.252  6.002  4.893  1.72               -1832
Mg2GeS4   12.728  7.401  5.988  2.18               -830
Mg2GeSe4  13.370  7.775  6.295  2.32               -700

---

# Mg2MSc, M = La, Sm, Ho and Lu, space group Fm-3m (No. 225) (±5 kJ/mol per atom)

compound	a (Å)	volume per formula unit (Å³)	M–Mg distance (Å)	formation energy (kJ/mol)
Mg2LaSc	7.542	107.2	3.27	−33
Mg2SmSc	7.401	101.4	3.20	−28
Mg2HoSc	7.332	98.5	3.17	−26
Mg2LuSc	7.294	97.0	3.16	−19

---

# Mg2La3AS8, A = Cr, Mo and W, space group R-3m (No. 166) (±3 kJ/mol per atom)

compound    a (Å)  c (Å)   volume per formula unit (Å³)  A–S distance (Å)  formation energy from the elements (kJ/mol)
Mg2La3CrS8  8.011  19.146  354.7                         2.55              -2401
Mg2La3MoS8  8.054  19.057  356.8                         2.60              -2324
Mg2La3WS8   8.052  18.979  355.2                         2.58              -2237

---

# Mg2LaE, E = Ce, Pr, Nd, Pm, Er, Tm and Lu, space group Fm-3m (No. 225) (±0.05 eV/atom)

| compound | a (Å) | E–Mg distance (Å) | formation energy (eV/atom) |
| --- | --- | --- | --- |
| Mg2LaCe | 7.842 | 3.40 | -0.113 |
| Mg2LaPr | 7.822 | 3.39 | -0.123 |
| Mg2LaNd | 7.807 | 3.38 | -0.120 |
| Mg2LaPm | 7.791 | 3.37 | -0.120 |
| Mg2LaEr | 7.695 | 3.33 | -0.109 |
| Mg2LaTm | 7.689 | 3.33 | -0.104 |
| Mg2LaLu | 7.663 | 3.32 | -0.106 |

---

# Mg2LaA3S8, A = Ti, V, Cr and Mn, space group R-3m (No. 166) (±0.7 kcal/mol per atom)

- Mg2LaTi3S8: a 7.351 Å, c 19.228 Å, A–S distance 2.49 Å, energy of formation −529 kcal/mol
- Mg2LaV3S8: a 7.317 Å, c 18.910 Å, A–S distance 2.44 Å, energy of formation −447 kcal/mol
- Mg2LaCr3S8: a 7.295 Å, c 18.734 Å, A–S distance 2.42 Å, energy of formation −425 kcal/mol
- Mg2LaMn3S8: a 7.351 Å, c 18.943 Å, A–S distance 2.41 Å, energy of formation −397 kcal/mol